# Relaxed crystal structures (calculated, ±0.03 eV/atom)

Sr4MgTb2Ru2O12
Space group P1 (No. 1), 21 atoms in the conventional cell
Cell: a = 5.679 Å, b = 6.006 Å, c = 8.462 Å, α = 93.99 °, β = 91.18 °, γ = 90.15 °
Sr ×1 at 0.0005 0.6303 0.1698
Sr ×1 at 0.5052 0.0746 0.2214
Sr ×1 at 0.5151 0.0129 0.7603
Sr ×1 at 0.9851 0.4552 0.7594
Tb ×1 at 0.5018 0.5243 0.9895
Tb ×1 at 0.9991 0.9197 0.5231
Mg ×1 at 0.9733 0.3211 0.3826
Ru ×1 at 0.0088 0.0345 0.9998
Ru ×1 at 0.4946 0.4532 0.5096
O ×1 at 0.2137 0.3025 0.0535
O ×1 at 0.1702 0.6008 0.4475
O ×1 at 0.7867 0.7717 0.9533
O ×1 at 0.7640 0.2379 0.5514
O ×1 at 0.2831 0.8291 0.0248
O ×1 at 0.2888 0.1820 0.4698
O ×1 at 0.7473 0.2417 0.9694
O ×1 at 0.6839 0.7162 0.5672
O ×1 at 0.6473 0.4618 0.2849
O ×1 at 0.9436 0.0256 0.2483
O ×1 at 0.4133 0.4572 0.7422
O ×1 at 0.0747 0.0183 0.7705
Volume 287.9 Å³ per formula unit, formation energy -2.588 eV/atom

Sr4MgTb2Ru2O12
Space group P1 (No. 1), 21 atoms in the conventional cell
Cell: a = 5.760 Å, b = 6.025 Å, c = 8.250 Å, α = 87.22 °, β = 88.37 °, γ = 87.94 °
Sr ×1 at 0.9871 0.5520 0.2613
Sr ×1 at 0.5062 0.0706 0.2573
Sr ×1 at 0.4585 0.8814 0.6967
Sr ×1 at 0.0528 0.4422 0.7564
Tb ×1 at 0.5096 0.5695 0.0214
Tb ×1 at 0.9868 0.9972 0.4976
Mg ×1 at 0.6345 0.1837 0.8782
Ru ×1 at 0.0228 0.0124 0.0032
Ru ×1 at 0.4973 0.4815 0.4985
O ×1 at 0.7148 0.8568 0.0362
O ×1 at 0.7665 0.2940 0.4498
O ×1 at 0.3136 0.1891 0.9517
O ×1 at 0.2139 0.6814 0.5347
O ×1 at 0.8188 0.3092 0.0414
O ×1 at 0.6926 0.7648 0.4580
O ×1 at 0.1900 0.7337 0.9413
O ×1 at 0.2989 0.2070 0.5344
O ×1 at 0.4139 0.4871 0.2669
O ×1 at 0.0852 0.9772 0.2293
O ×1 at 0.5795 0.4803 0.7472
O ×1 at 0.9026 0.0476 0.7665
Volume 285.7 Å³ per formula unit, formation energy -2.607 eV/atom